Relaxed crystal structures (calculated, machine-learned potential, ±1.2 kcal/mol per atom)

K2MgFeSi8O24
Space group P1 (No. 1), 36 atoms in the conventional cell
Cell: a = 5.189 Å, b = 8.925 Å, c = 10.633 Å, α = 101.67 °, β = 95.69 °, γ = 90.42 °
K ×1 at 0.2576 0.2496 0.5002; neighbours 12 O at 2.86–3.30 Å
K ×1 at 0.7535 0.7483 0.4977; neighbours 12 O at 2.81–3.42 Å
Mg ×1 at 0.3850 0.8869 0.9990; neighbours 4 O at 1.91–1.95 Å
Fe ×1 at 0.9174 0.3490 0.9984; neighbours 6 O at 1.89–2.26 Å
Si ×1 at 0.7053 0.3646 0.2755; neighbours 4 O at 1.58–1.64 Å
Si ×1 at 0.2018 0.8668 0.2809; neighbours 4 O at 1.58–1.64 Å
Si ×1 at 0.7012 0.0268 0.2784; neighbours 4 O at 1.58–1.64 Å
Si ×1 at 0.2026 0.5264 0.2774; neighbours 4 O at 1.59–1.64 Å
Si ×1 at 0.7810 0.1323 0.7136; neighbours 4 O at 1.59–1.64 Å
Si ×1 at 0.3478 0.6411 0.7280; neighbours 4 O at 1.58–1.64 Å
Si ×1 at 0.8370 0.4645 0.7252; neighbours 4 O at 1.60–1.64 Å
Si ×1 at 0.2768 0.9696 0.7191; neighbours 4 O at 1.57–1.65 Å
O ×1 at 0.6826 0.2104 0.3339; neighbours 2 Si at 1.63 Å, 2 K at 2.94–3.29 Å
O ×1 at 0.1833 0.7090 0.3350; neighbours 2 Si at 1.63 Å, 2 K at 2.94–3.26 Å
O ×1 at 0.9815 0.4477 0.3451; neighbours 2 Si at 1.64 Å, 2 K at 2.94–3.15 Å
O ×1 at 0.4799 0.9484 0.3468; neighbours 2 Si at 1.64 Å, 2 K at 2.92–3.14 Å
O ×1 at 0.7984 0.2851 0.6510; neighbours 2 Si at 1.64 Å, 2 K at 2.98–3.07 Å
O ×1 at 0.2996 0.7859 0.6562; neighbours 2 Si at 1.64 Å, 2 K at 3.01–3.13 Å
O ×1 at 0.4998 0.0522 0.6551; neighbours 2 Si at 1.63 Å, 2 K at 2.86–3.25 Å
O ×1 at 0.0982 0.5244 0.6757; neighbours 2 Si at 1.63 Å, 2 K at 2.94–3.42 Å
O ×1 at 0.4833 0.4775 0.3378; neighbours 2 Si at 1.63 Å, 2 K at 2.92–3.21 Å
O ×1 at 0.9782 0.9773 0.3442; neighbours 2 Si at 1.64 Å, 2 K at 2.93–3.15 Å
O ×1 at 0.9971 0.0150 0.6519; neighbours 2 Si at 1.63 Å, 2 K at 2.81–3.25 Å
O ×1 at 0.5950 0.5528 0.6647; neighbours 2 Si at 1.63 Å, 2 K at 2.90–3.30 Å
O ×1 at 0.1695 0.2273 0.1228; neighbours 1 Fe at 2.21 Å
O ×1 at 0.7994 0.7489 0.1071
O ×1 at 0.2237 0.2586 0.8670; neighbours 1 Fe at 2.26 Å
O ×1 at 0.8094 0.7274 0.9144
O ×1 at 0.6894 0.3358 0.1234; neighbours 1 Si at 1.58 Å, 1 Fe at 1.89 Å
O ×1 at 0.1806 0.8415 0.1292; neighbours 1 Si at 1.58 Å, 1 Mg at 1.93 Å
O ×1 at 0.6658 0.9836 0.1258; neighbours 1 Si at 1.58 Å, 1 Mg at 1.95 Å
O ×1 at 0.1652 0.4791 0.1242; neighbours 1 Si at 1.59 Å, 1 Fe at 1.95 Å
O ×1 at 0.8139 0.1728 0.8667; neighbours 1 Si at 1.59 Å, 1 Fe at 1.92 Å
O ×1 at 0.3941 0.6901 0.8800; neighbours 1 Si at 1.58 Å, 1 Mg at 1.95 Å
O ×1 at 0.8494 0.4826 0.8781; neighbours 1 Si at 1.60 Å, 1 Fe at 1.93 Å
O ×1 at 0.3014 0.0055 0.8704; neighbours 1 Si at 1.57 Å, 1 Mg at 1.91 Å
Volume 479.7 Å³ per formula unit, formation energy -1880 kcal/mol

K3FeMo4O15
Space group P-1 (No. 2), 46 atoms in the conventional cell
Cell: a = 5.714 Å, b = 7.808 Å, c = 16.473 Å, α = 89.11 °, β = 81.70 °, γ = 89.95 °
K ×2 at 0.3923 0.7799 0.2125; neighbours 11 O at 2.65–3.37 Å
K ×2 at 0.4977 0.2327 0.0272; neighbours 10 O at 2.63–3.55 Å
K ×2 at 0.8040 0.5232 0.3655; neighbours 9 O at 2.70–3.37 Å
Fe ×2 at 0.8125 0.0150 0.3616; neighbours 6 O at 1.98–2.02 Å
Mo ×2 at 0.9921 0.5106 0.1048; neighbours 5 O at 1.73–2.51 Å
Mo ×2 at 0.2797 0.8060 0.4383; neighbours 4 O at 1.71–1.80 Å
Mo ×2 at 0.3324 0.2679 0.2993; neighbours 4 O at 1.74–1.80 Å
Mo ×2 at 0.9256 0.0386 0.1371; neighbours 4 O at 1.72–1.86 Å
O ×2 at 0.3417 0.1900 0.2006; neighbours 1 Mo at 1.74 Å, 2 K at 2.88–3.22 Å
O ×2 at 0.0658 0.1906 0.3594; neighbours 1 Mo at 1.79 Å, 1 Fe at 1.99 Å, 1 K at 2.99 Å
O ×2 at 0.5902 0.2005 0.3426; neighbours 1 Mo at 1.80 Å, 1 Fe at 1.98 Å, 1 K at 2.85 Å
O ×2 at 0.6918 0.9512 0.0974; neighbours 1 Mo at 1.72 Å, 3 K at 2.70–2.86 Å
O ×2 at 0.1793 0.9510 0.0848; neighbours 1 Mo at 1.72 Å, 3 K at 2.82–2.91 Å
O ×2 at 0.8949 0.9767 0.2424; neighbours 1 Mo at 1.78 Å, 1 Fe at 1.98 Å, 2 K at 3.21–3.36 Å
O ×2 at 0.8681 0.5938 0.1977; neighbours 1 Mo at 1.73 Å, 3 K at 2.78–3.37 Å
O ×2 at 0.8997 0.2734 0.1192; neighbours 2 Mo at 1.86–1.93 Å, 2 K at 2.95–3.55 Å
O ×2 at 0.5529 0.8387 0.3700; neighbours 1 Mo at 1.80 Å, 1 Fe at 2.01 Å, 2 K at 2.85–2.92 Å
O ×2 at 0.0413 0.8258 0.3790; neighbours 1 Mo at 1.79 Å, 1 Fe at 2.02 Å, 2 K at 2.75–3.18 Å
O ×2 at 0.2514 0.9578 0.5171; neighbours 1 Mo at 1.76 Å, 1 Fe at 1.99 Å
O ×2 at 0.2771 0.6030 0.4795; neighbours 1 Mo at 1.71 Å, 2 K at 2.70–3.37 Å
O ×2 at 0.3230 0.4903 0.2983; neighbours 1 Mo at 1.74 Å, 3 K at 2.65–3.12 Å
O ×2 at 0.2932 0.5517 0.0966; neighbours 1 Mo at 1.74 Å, 3 K at 2.75–2.93 Å
O ×2 at 0.8630 0.6237 0.0303; neighbours 2 Mo at 1.75–2.51 Å, 1 K at 2.63 Å
Volume 363.6 Å³ per formula unit, formation energy -1101 kcal/mol

KFeN
Space group R3m (No. 160), 9 atoms in the conventional cell
Cell: a = 3.371 Å, c = 15.709 Å
K ×3 at 0.3333 0.6667 0.4740; neighbours 4 N at 2.98 Å
Fe ×3 at 0.6667 0.3333 0.6308; neighbours 3 N at 1.96 Å
N ×3 at 0.0000 0.0000 0.6177; neighbours 3 Fe at 1.96 Å, 4 K at 2.98 Å
Volume 51.5 Å³ per formula unit, formation energy 10 kcal/mol

Relaxed crystal structures (±0.05 eV/atom)

### KFeN
Space group P-1 (No. 2), 12 atoms in the conventional cell
Cell: a = 3.624 Å, b = 6.762 Å, c = 9.768 Å, α = 89.99 °, β = 89.82 °, γ = 76.56 °
K ×2 at 0.8953 0.0334 0.3225; neighbours 3 N at 2.84–3.02 Å
K ×2 at 0.6065 0.4667 0.8225; neighbours 3 N at 2.83–3.01 Å
Fe ×2 at 0.7019 0.6154 0.4796; neighbours 3 N at 1.85–1.92 Å, 2 Fe at 2.39–2.41 Å
Fe ×2 at 0.7985 0.8844 0.9800; neighbours 3 N at 1.85–1.92 Å, 2 Fe at 2.39–2.41 Å
N ×2 at 0.6791 0.1660 0.0330; neighbours 3 Fe at 1.85–1.92 Å, 3 K at 2.83–3.02 Å
N ×2 at 0.8203 0.3341 0.5333; neighbours 3 Fe at 1.85–1.92 Å, 3 K at 2.84–3.01 Å
Volume 58.2 Å³ per formula unit, formation energy -0.002 eV/atom

### KFe5N4
Space group Pbca (No. 61), 80 atoms in the conventional cell
Cell: a = 5.101 Å, b = 17.030 Å, c = 10.327 Å
K ×8 at 0.8893 0.9959 0.6733; neighbours 8 N at 2.57–3.13 Å
Fe ×8 at 0.7579 0.6829 0.6620; neighbours 3 N at 1.94–1.98 Å, 3 Fe at 2.42–2.67 Å
Fe ×8 at 0.3780 0.8203 0.8417; neighbours 4 N at 1.92–2.23 Å, 3 Fe at 2.42–2.62 Å
Fe ×8 at 0.3506 0.7926 0.5845; neighbours 3 N at 1.87–1.94 Å, 4 Fe at 2.46–2.63 Å
Fe ×8 at 0.9102 0.9334 0.9611; neighbours 4 N at 1.85–1.94 Å, 3 Fe at 2.46–2.59 Å
Fe ×8 at 0.7821 0.6398 0.9177; neighbours 3 N at 1.83–1.89 Å, 4 Fe at 2.59–2.67 Å
N ×8 at 0.6193 0.6352 0.5060; neighbours 5 Fe at 1.89–2.23 Å, 2 K at 2.94–3.13 Å
N ×8 at 0.6668 0.5382 0.9210; neighbours 3 Fe at 1.83–1.87 Å, 4 K at 2.57–3.08 Å
N ×8 at 0.6229 0.7214 0.8259; neighbours 5 Fe at 1.87–2.10 Å
N ×8 at 0.5399 0.8678 0.6783; neighbours 4 Fe at 1.87–2.04 Å, 2 K at 2.77–2.82 Å
Volume 112.1 Å³ per formula unit, formation energy 0.162 eV/atom

### K6Na2Fe7O38
Space group P1 (No. 1), 53 atoms in the conventional cell
Cell: a = 8.957 Å, b = 8.964 Å, c = 9.189 Å, α = 85.84 °, β = 86.27 °, γ = 88.28 °
K ×1 at 0.3897 0.8651 0.6178; neighbours 8 O at 2.64–3.51 Å
K ×1 at 0.3634 0.3579 0.0398; neighbours 12 O at 2.65–3.50 Å
K ×1 at 0.6434 0.6375 0.9592; neighbours 12 O at 2.65–3.51 Å
K ×1 at 0.8431 0.3922 0.6179; neighbours 8 O at 2.64–3.20 Å
K ×1 at 0.6107 0.1584 0.3835; neighbours 9 O at 2.64–3.52 Å
K ×1 at 0.1335 0.6072 0.3808; neighbours 7 O at 2.64–3.12 Å
Na ×1 at 0.1621 0.1804 0.7758; neighbours 9 O at 2.35–3.04 Å
Na ×1 at 0.8181 0.8402 0.2249; neighbours 9 O at 2.35–3.02 Å
Fe ×1 at 0.2265 0.9951 0.2110; neighbours 6 O at 1.71–2.14 Å
Fe ×1 at 0.7691 0.2326 0.0005; neighbours 6 O at 1.72–2.24 Å
Fe ×1 at 0.0017 0.7768 0.7875; neighbours 6 O at 1.71–2.15 Å
Fe ×1 at 0.0007 0.9997 1.0000; neighbours 6 O at 1.89–1.91 Å
Fe ×1 at 0.7496 0.0007 0.7793; neighbours 6 O at 1.65–2.11 Å
Fe ×1 at 0.2507 0.7479 0.9996; neighbours 6 O at 1.66–2.14 Å
Fe ×1 at 0.0033 0.2480 0.2221; neighbours 6 O at 1.65–2.11 Å
O ×1 at 0.1106 0.1122 0.4848; neighbours 1 O at 1.27 Å, 1 Na at 2.86 Å, 1 K at 3.51 Å
O ×1 at 0.4747 0.1005 0.9115; neighbours 1 O at 1.27 Å, 1 K at 2.80 Å
O ×1 at 0.9021 0.5247 0.0912; neighbours 1 O at 1.27 Å, 1 K at 2.81 Å
O ×1 at 0.1202 0.4823 0.9069; neighbours 1 O at 1.27 Å, 1 K at 2.74 Å, 1 Na at 3.04 Å
O ×1 at 0.5183 0.8773 0.0917; neighbours 1 O at 1.27 Å, 1 K at 2.72 Å, 1 Na at 3.02 Å
O ×1 at 0.8808 0.8969 0.5146; neighbours 1 O at 1.26 Å, 1 Na at 2.84 Å, 1 K at 3.52 Å
O ×1 at 0.3818 0.1723 0.6147; neighbours 1 O at 1.32 Å, 1 Na at 2.39 Å, 2 K at 2.75–2.86 Å
O ×1 at 0.3749 0.3864 0.7186; neighbours 1 O at 1.30 Å, 1 Na at 2.69 Å, 1 K at 2.94 Å
O ×1 at 0.6116 0.6196 0.2826; neighbours 1 O at 1.30 Å, 1 Na at 2.75 Å, 1 K at 2.96 Å
O ×1 at 0.1390 0.3609 0.5794; neighbours 1 Na at 2.35 Å, 2 K at 2.66–2.76 Å
O ×1 at 0.6352 0.8612 0.4188; neighbours 1 Na at 2.35 Å, 2 K at 2.66–2.77 Å
O ×1 at 0.8268 0.6212 0.3856; neighbours 1 O at 1.32 Å, 1 Na at 2.37 Å, 2 K at 2.74–2.86 Å
O ×1 at 0.3700 0.3197 0.5981; neighbours 2 O at 1.30–1.32 Å, 1 Na at 2.67 Å, 1 K at 3.21 Å
O ×1 at 0.6788 0.6299 0.4021; neighbours 2 O at 1.30–1.32 Å, 1 Na at 2.68 Å, 1 K at 3.20 Å
O ×1 at 0.9186 0.9418 0.6339; neighbours 1 O at 1.26 Å, 2 Fe at 2.04–2.12 Å
O ×1 at 0.3879 0.9121 0.0526; neighbours 1 O at 1.27 Å, 2 Fe at 2.05–2.14 Å, 1 K at 3.43 Å
O ×1 at 0.0863 0.6125 0.9460; neighbours 1 O at 1.27 Å, 2 Fe at 2.04–2.15 Å, 1 K at 3.43 Å
O ×1 at 0.9387 0.3932 0.0579; neighbours 1 O at 1.27 Å, 2 Fe at 2.02–2.24 Å, 1 K at 3.51 Å
O ×1 at 0.6065 0.0631 0.9444; neighbours 1 O at 1.27 Å, 2 Fe at 2.02–2.24 Å, 1 K at 3.50 Å
O ×1 at 0.0638 0.0768 0.3653; neighbours 1 O at 1.27 Å, 2 Fe at 2.03–2.12 Å
O ×1 at 0.3656 0.6932 0.8634; neighbours 1 Fe at 1.66 Å, 3 K at 2.64–3.31 Å
O ×1 at 0.1466 0.3502 0.2524; neighbours 1 Fe at 1.65 Å, 2 K at 2.66 Å
O ×1 at 0.6459 0.8588 0.7484; neighbours 1 Fe at 1.65 Å, 2 K at 2.66 Å
O ×1 at 0.6963 0.1383 0.6620; neighbours 1 Fe at 1.66 Å, 2 K at 2.66–2.71 Å
O ×1 at 0.8679 0.3008 0.3406; neighbours 1 Fe at 1.66 Å, 2 K at 2.66–2.73 Å
O ×1 at 0.3055 0.6326 0.1365; neighbours 1 Fe at 1.66 Å, 3 K at 2.64–3.34 Å
O ×1 at 0.1371 0.9117 0.8634; neighbours 3 Fe at 1.89–2.14 Å, 1 Na at 2.50 Å, 1 K at 3.13 Å
O ×1 at 0.1354 0.1333 0.0671; neighbours 3 Fe at 1.89–2.10 Å, 1 Na at 2.68 Å, 1 K at 2.90 Å
O ×1 at 0.8655 0.8665 0.9324; neighbours 3 Fe at 1.89–2.09 Å, 1 Na at 2.69 Å, 1 K at 2.89 Å
O ×1 at 0.9061 0.1376 0.8645; neighbours 3 Fe at 1.91–2.11 Å, 1 Na at 2.42 Å, 1 K at 3.16 Å
O ×1 at 0.8645 0.0938 0.1361; neighbours 3 Fe at 1.91–2.11 Å, 1 Na at 2.40 Å, 1 K at 3.18 Å
O ×1 at 0.0890 0.8616 0.1357; neighbours 3 Fe at 1.89–2.14 Å, 1 Na at 2.52 Å, 1 K at 3.12 Å
O ×1 at 0.1201 0.7072 0.6536; neighbours 1 Fe at 1.71 Å, 2 K at 2.72–2.82 Å
O ×1 at 0.3564 0.1119 0.2661; neighbours 1 Fe at 1.71 Å, 2 K at 2.64–2.92 Å
O ×1 at 0.8831 0.6482 0.7329; neighbours 1 Fe at 1.71 Å, 2 K at 2.64–2.89 Å
O ×1 at 0.6847 0.3604 0.8807; neighbours 1 Fe at 1.72 Å, 3 K at 2.65–3.14 Å
O ×1 at 0.6416 0.3158 0.1198; neighbours 1 Fe at 1.72 Å, 3 K at 2.65–3.14 Å
O ×1 at 0.2965 0.8741 0.3438; neighbours 1 Fe at 1.71 Å, 2 K at 2.70–2.83 Å
Volume 734.1 Å³ per formula unit, formation energy -0.645 eV/atom